# Solid-state reactions, energies at 0 K (computed)

3 Cs2S + La2Se3 → 3 Cs2Se + La2S3   -31 ± 10 kcal/mol
Na3N + 3 AgF → 3 NaF + Ag3N   -210 ± 8 kcal/mol
ScI3 + NdBr3 → ScBr3 + NdI3   9 ± 1.3 kcal/mol